Relaxed crystal structures (calculated, from a machine-learned potential, ±0.7 kcal/mol per atom)

### NaNi2O4
Space group P1 (No. 1), 28 atoms in the conventional cell
Cell: a = 4.851 Å, b = 5.668 Å, c = 11.095 Å, α = 91.96 °, β = 90.12 °, γ = 91.20 °
Na ×1 at 0.0093 0.7588 0.2522; neighbours 6 O at 2.33–2.42 Å
Na ×1 at 0.3537 0.7487 0.7495; neighbours 6 O at 2.33–2.42 Å
Na ×1 at 0.6462 0.2526 0.2495; neighbours 6 O at 2.34–2.52 Å
Na ×1 at 0.9844 0.2445 0.7492; neighbours 6 O at 2.32–2.51 Å
Ni ×1 at 0.0048 0.2469 0.0024; neighbours 6 O at 1.85–2.04 Å
Ni ×1 at 0.9980 0.7504 0.9980; neighbours 6 O at 1.84–1.89 Å
Ni ×1 at 0.0012 0.2509 0.4963; neighbours 6 O at 1.85–2.06 Å
Ni ×1 at 0.9985 0.7502 0.5039; neighbours 6 O at 1.86–2.06 Å
Ni ×1 at 0.5012 0.5008 0.9982; neighbours 6 O at 1.86–2.05 Å
Ni ×1 at 0.5005 0.9969 0.0010; neighbours 6 O at 1.86–1.89 Å
Ni ×1 at 0.4998 0.0007 0.5001; neighbours 6 O at 1.88 Å
Ni ×1 at 0.4998 0.5005 0.5000; neighbours 6 O at 1.87–1.89 Å
O ×1 at 0.1777 0.9900 0.5934; neighbours 3 Ni at 1.86–2.06 Å, 2 Na at 2.41 Å
O ×1 at 0.1679 0.9932 0.9119; neighbours 3 Ni at 1.88–1.91 Å, 2 Na at 2.42–2.51 Å
O ×1 at 0.1777 0.4855 0.5920; neighbours 3 Ni at 1.87–2.03 Å, 2 Na at 2.40–2.43 Å
O ×1 at 0.1710 0.5157 0.9060; neighbours 3 Ni at 1.86–2.04 Å, 2 Na at 2.38–2.44 Å
O ×1 at 0.3442 0.2566 0.0850; neighbours 3 Ni at 1.86–1.89 Å, 1 Na at 2.34 Å
O ×1 at 0.3414 0.2408 0.4122; neighbours 3 Ni at 1.88–1.90 Å, 1 Na at 2.34 Å
O ×1 at 0.3141 0.7718 0.0906; neighbours 3 Ni at 1.84–2.05 Å, 1 Na at 2.33 Å
O ×1 at 0.3334 0.7415 0.4153; neighbours 3 Ni at 1.88–1.90 Å, 1 Na at 2.40 Å
O ×1 at 0.6658 0.2597 0.5850; neighbours 3 Ni at 1.88–1.90 Å, 1 Na at 2.39 Å
O ×1 at 0.6844 0.2221 0.9116; neighbours 3 Ni at 1.85–2.04 Å, 1 Na at 2.32 Å
O ×1 at 0.6587 0.7602 0.5877; neighbours 3 Ni at 1.88–1.90 Å, 1 Na at 2.33 Å
O ×1 at 0.6606 0.7446 0.9134; neighbours 3 Ni at 1.86–1.88 Å, 1 Na at 2.35 Å
O ×1 at 0.8217 0.0118 0.4069; neighbours 3 Ni at 1.85–2.06 Å, 2 Na at 2.39–2.42 Å
O ×1 at 0.8221 0.5150 0.4080; neighbours 3 Ni at 1.87–2.03 Å, 2 Na at 2.41 Å
O ×1 at 0.8200 0.9842 0.0937; neighbours 3 Ni at 1.86–2.02 Å, 2 Na at 2.40–2.43 Å
O ×1 at 0.8418 0.5054 0.0871; neighbours 3 Ni at 1.88–1.92 Å, 2 Na at 2.42–2.52 Å
Volume 76.2 Å³ per formula unit, formation energy -196 kcal/mol

### Na6NiO4
Space group Cmc2_1 (No. 36), 44 atoms in the conventional cell
Cell: a = 7.450 Å, b = 13.159 Å, c = 5.796 Å
Na ×8 at 0.7147 0.4274 0.0326; neighbours 4 O at 2.30–2.52 Å
Na ×4 at 0.0000 0.4637 0.3547; neighbours 5 O at 2.35–2.61 Å
Na ×8 at 0.8022 0.2695 0.3689; neighbours 6 O at 2.31–2.89 Å
Na ×4 at 0.5000 0.3596 0.5377; neighbours 4 O at 2.32–2.48 Å
Ni ×4 at 0.0000 0.3336 0.7536; neighbours 4 O at 1.96–2.00 Å
O ×8 at 0.7867 0.4097 0.6428; neighbours 1 Ni at 1.99 Å, 7 Na at 2.30–2.78 Å
O ×4 at 0.0000 0.3277 0.0923; neighbours 1 Ni at 1.96 Å, 8 Na at 2.31–2.89 Å
O ×4 at 0.0000 0.1883 0.6491; neighbours 1 Ni at 2.00 Å, 7 Na at 2.31–2.65 Å
Volume 142.0 Å³ per formula unit, formation energy -351 kcal/mol

---

Relaxed crystal structures (±0.03 eV/atom)

Na3Ni5O10
Space group P-1 (No. 2), 18 atoms in the conventional cell
Cell: a = 4.857 Å, b = 6.333 Å, c = 6.926 Å, α = 110.31 °, β = 96.08 °, γ = 104.01 °
Na ×1; neighbours 6 O at 2.32–2.37 Å
Na ×2; neighbours 6 O at 2.32–2.41 Å
Ni ×1; neighbours 6 O at 1.86–2.04 Å
Ni ×2; neighbours 6 O at 1.88–2.07 Å
Ni ×2; neighbours 6 O at 1.85–1.94 Å
O ×2; neighbours 3 Ni at 1.89–1.94 Å, 2 Na at 2.37–2.41 Å
O ×2; neighbours 3 Ni at 1.85–2.05 Å, 2 Na at 2.32–2.37 Å
O ×2; neighbours 3 Ni at 1.86–2.04 Å, 2 Na at 2.33 Å
O ×2; neighbours 3 Ni at 1.88–1.94 Å, 1 Na at 2.36 Å
O ×2; neighbours 3 Ni at 1.86–2.07 Å, 2 Na at 2.32 Å
Volume 189.6 Å³ per formula unit, formation energy -1.250 eV/atom

NaNi3O4
Space group P-1 (No. 2), 16 atoms in the conventional cell
Cell: a = 2.950 Å, b = 5.135 Å, c = 9.844 Å, α = 86.08 °, β = 82.18 °, γ = 89.36 °
Na ×2; neighbours 6 O at 2.21–2.27 Å
Ni ×1; neighbours 6 O at 1.88–2.07 Å
Ni ×2; neighbours 6 O at 2.07–2.16 Å
Ni ×2; neighbours 6 O at 1.98–2.12 Å
Ni ×1; neighbours 6 O at 2.09–2.14 Å
O ×2; neighbours 5 Ni at 2.00–2.12 Å, 1 Na at 2.21 Å
O ×2; neighbours 4 Ni at 1.88–2.10 Å, 2 Na at 2.24–2.27 Å
O ×2; neighbours 5 Ni at 1.91–2.16 Å, 1 Na at 2.23 Å
O ×2; neighbours 4 Ni at 1.98–2.08 Å, 2 Na at 2.24 Å
Volume 73.7 Å³ per formula unit, formation energy -1.288 eV/atom

Na2NiO3
Space group C2/m (No. 12), 24 atoms in the conventional cell
Cell: a = 5.138 Å, b = 8.908 Å, c = 5.530 Å, β = 108.65 °
Na ×4; neighbours 6 O at 2.22–2.45 Å
Na ×2; neighbours 6 O at 2.20–2.41 Å
Na ×2; neighbours 6 O at 2.19 Å
Ni ×4; neighbours 6 O at 1.92 Å
O ×4; neighbours 2 Ni at 1.93 Å, 4 Na at 2.19–2.35 Å
O ×8; neighbours 2 Ni at 1.92 Å, 4 Na at 2.19–2.45 Å
Volume 60.0 Å³ per formula unit, formation energy -1.366 eV/atom

NaNiO2
Space group C2/c (No. 15), 16 atoms in the conventional cell
Cell: a = 2.992 Å, b = 4.950 Å, c = 10.514 Å, β = 92.10 °
Na ×4; neighbours 6 O at 2.32–2.34 Å
Ni ×4; neighbours 6 O at 1.89–2.10 Å
O ×8; neighbours 3 Ni at 1.89–2.10 Å, 3 Na at 2.32–2.34 Å
Volume 38.9 Å³ per formula unit, formation energy -1.375 eV/atom